Polymorphs of V3P4O16 (computed, ±4 kcal/mol)

1) P2_1/c, 281.0 Å³ per formula unit, relative energy 0.0 kcal/mol
   V: 5 to 6 O at 1.78–1.95 Å
   P: 4 O at 1.50–1.56 Å
   O: 1 P at 1.50–1.56 Å, 1 V at 1.78–1.95 Å

2) P2_1, 277.9 Å³ per formula unit, relative energy 58.6 kcal/mol
   V: 5 to 6 O at 1.69–2.28 Å
   P: 4 O at 1.44–1.68 Å
   O: 1 P at 1.44–1.68 Å, 0 to 2 V at 1.69–2.28 Å

3) P1, 282.2 Å³ per formula unit, relative energy 56.1 kcal/mol
   V: 5 to 6 O at 1.70–2.47 Å
   P: 4 O at 1.44–1.62 Å
   O: 1 P at 1.44–1.62 Å, 0 to 2 V at 1.70–2.47 Å

4) C2/c, 303.4 Å³ per formula unit, relative energy 42.3 kcal/mol
   V: 6 O at 1.72–2.10 Å
   P: 4 O at 1.44–1.62 Å
   O: 1 P at 1.44–1.62 Å, 0 to 2 V at 1.72–2.10 Å

* * *

Polymorphs of V3P6O20 (±7 meV/atom)

1) P2_1, 400.9 Å³ per formula unit, relative energy 0 meV/atom; a = 8.261 Å, b = 12.158 Å, c = 8.276 Å, β = 105.3 °
   V: 4 to 6 O at 1.84–2.01 Å
   P: 4 O at 1.48–1.62 Å
   O: 1 to 2 P at 1.48–1.62 Å, 0 to 1 V at 1.84–2.01 Å
2) Cc, 408.9 Å³ per formula unit, relative energy 3 meV/atom; a = 9.712 Å, b = 13.514 Å, c = 12.464 Å, β = 91.0 °
   V: 5 to 6 O at 1.84–2.25 Å
   P: 4 O at 1.47–1.61 Å
   O: 1 to 2 P at 1.47–1.61 Å, 0 to 2 V at 1.84–2.25 Å

* * *

Polymorphs of V3S (±3 kJ/mol)

A) P4_2/nbc, 50.4 Å³ per formula unit, relative energy 0.0 kJ/mol; a = 9.330 Å, c = 4.630 Å; origin choice 2
   V (0.840, 0.840, 0.750): 2 S at 2.35 Å, 10 V at 2.38–2.86 Å
   V (0.548, 0.548, 0.250): 4 S at 2.36–3.01 Å, 7 V at 2.63–2.74 Å
   V (0.750, 0.104, 0.000): 4 S at 2.39 Å, 5 V at 2.63–2.85 Å
   S (0.750, 0.460, 0.500): 10 V at 2.35–3.01 Å

B) I-42m, 50.6 Å³ per formula unit, relative energy 3.9 kJ/mol; a = 9.417 Å, c = 4.569 Å
   V (0.200, 0.800, 0.762): 4 S at 2.33–3.07 Å, 7 V at 2.65–2.78 Å
   V (0.500, 0.143, 0.000): 4 S at 2.37–2.40 Å, 5 V at 2.68–2.86 Å
   V (0.908, 0.092, 0.263): 2 S at 2.38 Å, 8 V at 2.44–2.86 Å
   S (0.500, 0.789, 0.500): 10 V at 2.33–3.07 Å

* * *

Polymorphs of V3Si

A) Immm, 52.4 Å³ per formula unit, energy above the lowest 43.9 kJ/mol; a = 3.206 Å, b = 4.059 Å, c = 8.048 Å
   V (0.000, 0.000, 0.500): 10 V at 2.52–3.21 Å, 4 Si at 2.59 Å
   V (0.500, 0.000, 0.741): 10 V at 2.52–3.21 Å, 4 Si at 2.63–2.81 Å
   Si (0.500, 0.500, 0.500): 12 V at 2.59–2.81 Å

B) Pm-3n, 52.1 Å³ per formula unit, energy above the lowest 0.0 kJ/mol; a = 4.704 Å
   V (0.750, 0.500, 0.000): 10 V at 2.35–2.88 Å, 4 Si at 2.63 Å
   Si (0.500, 0.500, 0.500): 12 V at 2.63 Å

* * *

Polymorphs of V4As3 (±1.1 kcal/mol)

a) Cmcm, 103.6 Å³ per formula unit, relative energy 0.0 kcal/mol; a = 3.371 Å, b = 13.686 Å, c = 17.962 Å
   V: 4 to 6 As at 2.44–2.60 Å, 8 to 11 V at 2.74–3.58 Å
   As: 6 to 8 V at 2.44–2.60 Å

b) C2/m, 103.8 Å³ per formula unit, relative energy 1.8 kcal/mol; a = 13.797 Å, b = 3.349 Å, c = 9.139 Å, β = 100.6 °
   V: 4 to 6 As at 2.41–2.62 Å, 7 to 11 V at 2.67–3.49 Å
   As: 6 to 8 V at 2.41–2.62 Å

* * *

Polymorphs of V4Bi3 (±5 kJ/mol)

A) C2/m, 143.0 Å³ per formula unit, energy above the lowest 0.0 kJ/mol
   V: 2 to 8 V at 2.49–3.82 Å, 4 to 6 Bi at 2.74–3.03 Å
   Bi: 6 to 8 V at 2.74–3.03 Å, 2 to 4 Bi at 3.59–3.68 Å
B) Cmcm, 144.4 Å³ per formula unit, energy above the lowest 19.2 kJ/mol
   V: 2 to 8 V at 2.51–3.25 Å, 4 to 6 Bi at 2.72–3.13 Å
   Bi: 6 to 8 V at 2.72–3.13 Å